Crystal structures (calculated, from a machine-learned potential, ±0.05 eV per atom)

### K2BeH4Se2O10
Space group P2_1/c (No. 14), 76 atoms in the conventional cell
Cell: a = 11.388 Å, b = 11.789 Å, c = 7.423 Å, β = 95.96 °
K ×4 at 0.5921 0.2446 0.4756; neighbours 7 O at 2.69–2.99 Å
K ×4 at 0.8875 0.0984 0.8280; neighbours 8 O at 2.64–3.05 Å
Be ×4 at 0.2659 0.0877 0.5904; neighbours 4 O at 1.60–1.63 Å
H ×4 at 0.0970 0.1900 0.5465; neighbours 1 O at 0.99 Å
H ×4 at 0.2069 0.2725 0.6124; neighbours 1 O at 0.98 Å
H ×4 at 0.3048 0.0826 0.9014; neighbours 1 O at 0.98 Å
H ×4 at 0.4001 0.0132 0.8015; neighbours 1 O at 0.99 Å
Se ×4 at 0.3767 0.0516 0.2553; neighbours 4 O at 1.62–1.66 Å
Se ×4 at 0.8690 0.1120 0.3361; neighbours 4 O at 1.62–1.67 Å
O ×4 at 0.3725 0.9147 0.2648; neighbours 1 Se at 1.62 Å, 3 K at 2.69–2.97 Å
O ×4 at 0.5018 0.0966 0.1929; neighbours 1 Se at 1.63 Å, 2 K at 2.74–2.84 Å
O ×4 at 0.2650 0.0954 0.1149; neighbours 1 Se at 1.64 Å, 1 K at 2.93 Å
O ×4 at 0.3674 0.1112 0.4554; neighbours 1 Be at 1.63 Å, 1 Se at 1.66 Å, 1 K at 2.99 Å
O ×4 at 0.9338 0.0425 0.1868; neighbours 1 Se at 1.62 Å, 2 K at 2.64–2.74 Å
O ×4 at 0.7619 0.1907 0.2437; neighbours 1 Se at 1.63 Å, 3 K at 2.74–2.90 Å
O ×4 at 0.9575 0.1910 0.4700; neighbours 1 Se at 1.63 Å, 2 K at 2.78–3.05 Å
O ×4 at 0.8125 0.0202 0.4760; neighbours 1 Be at 1.60 Å, 1 Se at 1.67 Å, 1 K at 2.82 Å
O ×4 at 0.1783 0.1940 0.6074; neighbours 2 H at 0.98 Å, 1 Be at 1.62 Å
O ×4 at 0.3417 0.0751 0.7879; neighbours 2 H at 0.98 Å, 1 Be at 1.63 Å
Volume 247.8 Å³ per formula unit, formation energy -28.29 eV per formula unit

### LiBeH3
Space group P-1 (No. 2), 30 atoms in the conventional cell
Cell: a = 5.983 Å, b = 6.142 Å, c = 6.758 Å, α = 104.06 °, β = 96.70 °, γ = 90.35 °
Li ×2 at 0.0130 0.7514 0.0042; neighbours 7 H at 1.92–2.31 Å
Li ×2 at 0.7458 0.0722 0.2965; neighbours 6 H at 1.89–2.10 Å
Li ×2 at 0.7580 0.5680 0.3122; neighbours 6 H at 1.85–2.32 Å
Be ×2 at 0.2300 0.0482 0.3260; neighbours 4 H at 1.41–1.43 Å
Be ×2 at 0.2279 0.6175 0.3185; neighbours 4 H at 1.39–1.44 Å
Be ×2 at 0.4394 0.2804 0.1226; neighbours 4 H at 1.41–1.44 Å
H ×2 at 0.2959 0.8220 0.2769; neighbours 2 Be at 1.42 Å, 1 Li at 2.31 Å
H ×2 at 0.4250 0.5012 0.2548; neighbours 2 Be at 1.44 Å, 1 Li at 2.01 Å
H ×2 at 0.4235 0.1359 0.2605; neighbours 2 Be at 1.43 Å, 1 Li at 1.97 Å
H ×2 at 0.2068 0.6340 0.5238; neighbours 1 Be at 1.39 Å, 2 Li at 1.85–1.91 Å
H ×2 at 0.2227 0.1359 0.5375; neighbours 1 Be at 1.41 Å, 2 Li at 1.85–1.89 Å
H ×2 at 0.0278 0.5383 0.1866; neighbours 1 Be at 1.41 Å, 3 Li at 1.90–2.00 Å
H ×2 at 0.3252 0.7255 0.8930; neighbours 1 Be at 1.42 Å, 3 Li at 2.00–2.09 Å
H ×2 at 0.2934 0.2282 0.9360; neighbours 1 Be at 1.41 Å, 3 Li at 1.92–2.32 Å
H ×2 at 0.9705 0.9384 0.8039; neighbours 1 Be at 1.42 Å, 3 Li at 1.90–2.02 Å
Volume 39.8 Å³ per formula unit, formation energy -1.48 eV per formula unit

### Li66Be24H35
Space group P1 (No. 1), 125 atoms in the conventional cell
Cell: a = 10.458 Å, b = 10.688 Å, c = 13.154 Å, α = 84.56 °, β = 87.81 °, γ = 85.04 °
Li: neighbours 0 to 5 Be at 2.30–2.80 Å, 2 to 8 Li at 2.51–3.20 Å, 0 to 5 H at 1.77–2.41 Å
Be: neighbours 0 to 3 H at 1.43–1.62 Å, 1 to 3 Be at 2.05–2.27 Å, 3 to 7 Li at 2.30–2.80 Å
H: neighbours 0 to 2 Be at 1.43–1.62 Å, 2 to 6 Li at 1.77–2.41 Å
Volume 1457.5 Å³ per formula unit, formation energy -5.95 eV per formula unit

### LiBeH3
Space group C2 (No. 5), 20 atoms in the conventional cell
Cell: a = 9.103 Å, b = 3.891 Å, c = 5.113 Å, β = 99.76 °
Li ×4 at 0.1238 0.9314 0.3676; neighbours 6 H at 1.81–2.17 Å
Be ×4 at 0.2225 0.8746 0.8495; neighbours 4 H at 1.39–1.44 Å
H ×4 at 0.0767 0.9338 0.7240; neighbours 1 Be at 1.39 Å, 2 Li at 1.81–1.94 Å
H ×4 at 0.3227 0.9434 0.6704; neighbours 1 Be at 1.42 Å, 3 Li at 1.98–2.17 Å
H ×4 at 0.2611 0.0087 0.1117; neighbours 2 Be at 1.43–1.44 Å, 1 Li at 1.98 Å
Volume 44.6 Å³ per formula unit, formation energy -1.41 eV per formula unit